# Crystal structure (computed, ±0.7 kcal/mol per atom)

### K2Sb2SO4F6
Space group P2_1/c (No. 14), 60 atoms in the conventional cell
Cell: a = 9.113 Å, b = 5.639 Å, c = 19.016 Å, β = 103.14 °
K ×4; neighbours 6 F at 2.66–3.29 Å, 3 O at 2.79–2.96 Å
K ×4; neighbours 8 F at 2.71–3.16 Å, 2 O at 2.76–3.15 Å
Sb ×4; neighbours 3 F at 1.92–1.99 Å, 1 O at 2.38 Å
Sb ×4; neighbours 3 F at 1.93–1.97 Å
S ×4; neighbours 4 O at 1.47 Å
O ×4; neighbours 1 S at 1.49 Å, 1 Sb at 2.38 Å, 1 K at 2.79 Å
O ×4; neighbours 1 S at 1.47 Å, 1 K at 2.76 Å
O ×4; neighbours 1 S at 1.47 Å, 2 K at 2.93–2.96 Å
O ×4; neighbours 1 S at 1.47 Å, 1 K at 3.15 Å
F ×4; neighbours 1 Sb at 1.92 Å, 2 K at 2.66–2.84 Å
F ×4; neighbours 1 Sb at 1.97 Å, 2 K at 2.77–3.29 Å
F ×4; neighbours 1 Sb at 1.93 Å, 2 K at 2.70–2.73 Å
F ×4; neighbours 1 Sb at 1.99 Å, 3 K at 2.71–3.16 Å
F ×4; neighbours 1 Sb at 1.96 Å, 2 K at 2.67–2.75 Å
F ×4; neighbours 1 Sb at 1.96 Å, 3 K at 2.76–2.86 Å
Volume 237.9 Å³ per formula unit, formation energy -802 kcal/mol

---

# Crystal structures (±0.05 eV per atom)

### ZnSe
Space group P4/nmm (No. 129), 4 atoms in the conventional cell, origin choice 2
Cell: a = 4.107 Å, c = 5.230 Å
Zn ×2 at 0.7500 0.2500 0.0000; neighbours 4 Se at 2.51 Å
Se ×2 at 0.7500 0.7500 0.2752; neighbours 4 Zn at 2.51 Å
Volume 44.1 Å³ per formula unit, formation energy -1.45 eV per formula unit

### Ba10MgMn6O24F2
Space group P1 (No. 1), 43 atoms in the conventional cell
Cell: a = 7.804 Å, b = 10.328 Å, c = 10.380 Å, α = 119.50 °, β = 91.39 °, γ = 90.97 °
Ba ×1 at 0.4962 0.6632 0.3177; neighbours 9 O at 2.66–3.04 Å
Ba ×1 at 0.0339 0.3792 0.6269; neighbours 9 O at 2.61–3.57 Å
Ba ×1 at 0.5223 0.3346 0.6902; neighbours 9 O at 2.69–3.58 Å
Ba ×1 at 0.0010 0.6402 0.3281; neighbours 8 O at 2.66–3.12 Å
Ba ×1 at 0.2446 0.0045 0.7339; neighbours 6 O at 2.61–2.85 Å, 1 F at 2.63 Å
Ba ×1 at 0.2835 0.7566 0.9894; neighbours 6 O at 2.64–2.83 Å, 1 F at 2.73 Å
Ba ×1 at 0.2322 0.2271 0.2265; neighbours 1 F at 2.62 Å, 7 O at 2.65–2.95 Å
Ba ×1 at 0.7801 0.9959 0.2802; neighbours 1 F at 2.53 Å, 7 O at 2.69–3.51 Å
Ba ×1 at 0.6643 0.2044 0.0257; neighbours 8 O at 2.54–3.60 Å, 2 F at 2.56–3.01 Å
Ba ×1 at 0.7694 0.7638 0.7499; neighbours 1 F at 2.57 Å, 7 O at 2.69–2.93 Å
Mg ×1 at 0.9432 0.2589 0.8438; neighbours 5 O at 1.97–2.24 Å
Mn ×1 at 0.2263 0.4033 0.0177; neighbours 4 O at 1.74–1.85 Å
Mn ×1 at 0.2866 0.6345 0.5975; neighbours 4 O at 1.68–1.71 Å
Mn ×1 at 0.2672 0.9832 0.3617; neighbours 4 O at 1.70 Å
Mn ×1 at 0.7797 0.5976 0.9748; neighbours 4 O at 1.69–1.73 Å
Mn ×1 at 0.7318 0.3657 0.3869; neighbours 4 O at 1.68–1.72 Å
Mn ×1 at 0.7465 0.0205 0.6384; neighbours 4 O at 1.75–1.80 Å
O ×1 at 0.1819 0.3046 0.8156; neighbours 1 Mn at 1.85 Å, 1 Mg at 1.98 Å, 3 Ba at 2.68–3.06 Å
O ×1 at 0.3139 0.5443 0.6954; neighbours 1 Mn at 1.69 Å, 3 Ba at 2.61–2.76 Å
O ×1 at 0.2810 0.1699 0.4763; neighbours 1 Mn at 1.70 Å, 3 Ba at 2.71–2.95 Å
O ×1 at 0.7830 0.6966 0.1622; neighbours 1 Mn at 1.69 Å, 3 Ba at 2.66–2.90 Å
O ×1 at 0.7307 0.4672 0.3003; neighbours 1 Mn at 1.68 Å, 3 Ba at 2.66–2.83 Å
O ×1 at 0.7637 0.8323 0.5069; neighbours 1 Mn at 1.75 Å, 4 Ba at 2.73–3.51 Å
O ×1 at 0.2368 0.5978 0.1221; neighbours 1 Mn at 1.75 Å, 3 Ba at 2.64–2.73 Å
O ×1 at 0.2608 0.5179 0.4122; neighbours 1 Mn at 1.70 Å, 3 Ba at 2.65–2.83 Å
O ×1 at 0.2111 0.8834 0.4449; neighbours 1 Mn at 1.70 Å, 3 Ba at 2.62–3.04 Å
O ×1 at 0.7648 0.4086 0.9123; neighbours 1 Mn at 1.73 Å, 1 Mg at 1.97 Å, 3 Ba at 2.74–3.57 Å
O ×1 at 0.7300 0.4672 0.5744; neighbours 1 Mn at 1.70 Å, 3 Ba at 2.69–2.75 Å
O ×1 at 0.8236 0.1741 0.6170; neighbours 1 Mn at 1.80 Å, 1 Mg at 2.24 Å, 3 Ba at 2.62–3.05 Å
O ×1 at 0.4044 0.3669 0.0976; neighbours 1 Mn at 1.74 Å, 3 Ba at 2.54–2.84 Å
O ×1 at 0.4461 0.7596 0.6301; neighbours 1 Mn at 1.68 Å, 3 Ba at 2.75–2.92 Å
O ×1 at 0.4505 0.9096 0.2713; neighbours 1 Mn at 1.70 Å, 3 Ba at 2.69–2.84 Å
O ×1 at 0.9475 0.6340 0.8945; neighbours 1 Mn at 1.70 Å, 3 Ba at 2.82–2.84 Å
O ×1 at 0.9193 0.2705 0.3478; neighbours 1 Mn at 1.72 Å, 4 Ba at 2.66–3.60 Å
O ×1 at 0.8885 0.0485 0.7890; neighbours 1 Mn at 1.79 Å, 1 Mg at 1.99 Å, 3 Ba at 2.85–2.90 Å
O ×1 at 0.6003 0.6326 0.9042; neighbours 1 Mn at 1.69 Å, 3 Ba at 2.76–2.89 Å
O ×1 at 0.5776 0.2302 0.3107; neighbours 1 Mn at 1.69 Å, 4 Ba at 2.80–3.58 Å
O ×1 at 0.5566 0.0982 0.7302; neighbours 1 Mn at 1.76 Å, 3 Ba at 2.61–2.80 Å
O ×1 at 0.0434 0.3252 0.0543; neighbours 1 Mn at 1.77 Å, 1 Mg at 2.07 Å, 3 Ba at 2.85–3.14 Å
O ×1 at 0.0991 0.7272 0.6503; neighbours 1 Mn at 1.71 Å, 4 Ba at 2.76–3.51 Å
O ×1 at 0.1212 0.9588 0.2254; neighbours 1 Mn at 1.71 Å, 3 Ba at 2.68–2.88 Å
F ×1 at 0.3487 0.0125 0.9803; neighbours 4 Ba at 2.62–3.01 Å
F ×1 at 0.7569 0.9666 0.0232; neighbours 3 Ba at 2.53–2.57 Å
Volume 727.5 Å³ per formula unit, formation energy -111.56 eV per formula unit

### Ca2YBiO6
Space group Fm-3m (No. 225), 40 atoms in the conventional cell
Cell: a = 8.372 Å
Ca ×8 at 0.7500 0.2500 0.7500; neighbours 12 O at 2.96 Å
Y ×4 at 0.5000 0.5000 0.5000; neighbours 6 O at 2.15 Å
Bi ×4 at 0.5000 0.5000 0.0000; neighbours 6 O at 2.03 Å
O ×24 at 0.7428 0.0000 0.5000; neighbours 1 Bi at 2.03 Å, 1 Y at 2.15 Å, 4 Ca at 2.96 Å
Volume 146.7 Å³ per formula unit, formation energy -24.75 eV per formula unit

### La5FeTi4O17
Space group Pnnm (No. 58), 54 atoms in the conventional cell
Cell: a = 5.513 Å, b = 30.812 Å, c = 3.923 Å
La ×4 at 0.9931 0.4113 0.5000; neighbours 12 O at 2.44–3.01 Å
La ×4 at 0.0923 0.7903 0.0000; neighbours 10 O at 2.42–3.40 Å
La ×2 at 0.0000 0.0000 0.0000; neighbours 12 O at 2.52–3.02 Å
Ti ×4 at 0.5523 0.8210 0.5000; neighbours 6 O at 1.78–2.24 Å
Ti ×4 at 0.0124 0.9066 0.5000; neighbours 6 O at 1.81–2.11 Å
Fe ×2 at 0.0000 0.5000 0.0000; neighbours 6 O at 1.96–2.01 Å
O ×4 at 0.7101 0.0532 0.5000; neighbours 1 Ti at 1.97 Å, 1 Fe at 2.01 Å, 4 La at 2.54–3.02 Å
O ×2 at 0.5000 0.0000 0.0000; neighbours 2 Fe at 1.96 Å, 4 La at 2.73–2.76 Å
O ×4 at 0.4984 0.4146 0.5000; neighbours 2 Ti at 1.98 Å, 3 La at 2.63–2.79 Å
O ×4 at 0.6809 0.2883 0.0000; neighbours 1 Ti at 1.78 Å, 3 La at 2.47–2.73 Å
O ×4 at 0.8358 0.7252 0.0000; neighbours 1 Ti at 1.86 Å, 3 La at 2.42–2.45 Å
O ×4 at 0.4844 0.1710 0.0000; neighbours 2 Ti at 1.99 Å, 3 La at 2.54–3.40 Å
O ×4 at 0.2985 0.5365 0.0000; neighbours 1 Fe at 1.99 Å, 1 Ti at 2.11 Å, 4 La at 2.52–3.00 Å
O ×4 at 0.7901 0.1402 0.5000; neighbours 2 Ti at 1.81–2.24 Å, 4 La at 2.98–3.01 Å
O ×4 at 0.2999 0.1206 0.5000; neighbours 2 Ti at 1.92–1.98 Å, 2 La at 2.44 Å
Volume 333.3 Å³ per formula unit, formation energy -93.96 eV per formula unit

### Ba2PtAu
Space group Pmc2_1 (No. 26), 24 atoms in the conventional cell
Cell: a = 4.712 Å, b = 13.210 Å, c = 11.797 Å
Ba ×2 at 0.5000 0.4211 0.1322; neighbours 3 Pt at 3.27–3.32 Å, 4 Au at 3.29–3.41 Å, 10 Ba at 4.02–4.71 Å
Ba ×2 at 0.0000 0.5869 0.3567; neighbours 4 Pt at 3.28–3.40 Å, 3 Au at 3.35 Å, 10 Ba at 4.02–4.71 Å
Ba ×2 at 0.5000 0.7460 0.1415; neighbours 4 Pt at 3.29–3.38 Å, 3 Au at 3.36 Å, 10 Ba at 4.02–4.71 Å
Ba ×2 at 0.0000 0.7546 0.8657; neighbours 3 Pt at 3.26–3.32 Å, 4 Au at 3.30–3.43 Å, 10 Ba at 4.02–4.71 Å
Ba ×2 at 0.0000 0.9166 0.3645; neighbours 4 Pt at 3.31 Å, 3 Au at 3.32–3.39 Å, 10 Ba at 4.02–4.71 Å
Ba ×2 at 0.5000 0.9159 0.6408; neighbours 4 Au at 3.31 Å, 3 Pt at 3.36 Å, 10 Ba at 4.02–4.71 Å
Pt ×2 at 0.0000 0.4161 0.5726; neighbours 2 Au at 2.96 Å, 7 Ba at 3.27–3.40 Å
Pt ×2 at 0.5000 0.7485 0.4250; neighbours 2 Au at 2.95 Å, 7 Ba at 3.28–3.37 Å
Pt ×2 at 0.5000 0.9161 0.9269; neighbours 2 Au at 2.95 Å, 7 Ba at 3.26–3.38 Å
Au ×2 at 0.5000 0.5842 0.9213; neighbours 2 Pt at 2.96 Å, 7 Ba at 3.29–3.41 Å
Au ×2 at 0.0000 0.7498 0.5751; neighbours 2 Pt at 2.95 Å, 7 Ba at 3.31–3.43 Å
Au ×2 at 0.0000 0.9177 0.0775; neighbours 2 Pt at 2.95 Å, 7 Ba at 3.30–3.39 Å
Volume 122.4 Å³ per formula unit, formation energy -2.66 eV per formula unit

### VRuSb
Space group F-43m (No. 216), 12 atoms in the conventional cell
Cell: a = 5.997 Å
V ×4 at 0.7500 0.2500 0.7500; neighbours 4 Ru at 2.60 Å, 6 Sb at 3.00 Å
Sb ×4 at 0.7500 0.7500 0.7500; neighbours 4 Ru at 2.60 Å, 6 V at 3.00 Å
Ru ×4 at 0.5000 0.5000 0.0000; neighbours 4 V at 2.60 Å, 4 Sb at 2.60 Å
Volume 53.9 Å³ per formula unit, formation energy -0.84 eV per formula unit